## Lowest-energy products of mixtures of solids, 0 K (calculated)

Zn3N2 + 2 Ce ⟶ 3 Zn + 2 CeN   -592 ± 60 kJ/mol
CaTe + CrTe3: no products of lower energy found
DyCl3 + Pb: no products of lower energy found
MnS + Ac2S3: no products of lower energy found
Tb2Se3 + Os: no products of lower energy found
YBr3 + CdBr2: no products of lower energy found
AcBr3 + SiBr4: no products of lower energy found
3 NiS + 2 Ac ⟶ 3 Ni + Ac2S3   -924 ± 70 kJ/mol
2 BiCl3 + 6 Hg ⟶ 2 Bi + 3 Hg2Cl2   -13 ± 30 kJ/mol
SnI2 + SmI3: no products of lower energy found

* * *

3 Fe2O3 + 6 EuO ⟶ 2 Fe + Eu2O3 + 4 EuFeO3   -164 ± 12 kcal/mol
TcS2 + Bi2S3: no products of lower energy found
3 TlF + Lu ⟶ 3 Tl + LuF3   -169 ± 3 kcal/mol
HfCl4 + PaCl5: no products of lower energy found
TaI5 + TiI4: no products of lower energy found
ThS2 + ZrS2: no products of lower energy found
Yb2O3 + 2 Y ⟶ 2 Yb + Y2O3   -33 ± 3 kcal/mol
Sb2Te3 + UTe3: no products of lower energy found
ThF4 + GaF3: no products of lower energy found
Er2Se3 + 2 Hf ⟶ 2 ErSe + Hf2Se   -5 ± 6 kcal/mol

* * *

MnSe + PtSe2: no products of lower energy found
ThO2 + Eu2O3: no products of lower energy found
Re2O7 + IrO2: no products of lower energy found

* * *

PbSe + Ir: no products of lower energy found
2 PbBr2 + Th ⟶ 2 Pb + ThBr4   -4.32 ± 0.14 eV
5 Al2Se3 + 9 La2Se3 ⟶ 2 La9Al5Se21   -2.08 ± 1.2 eV
HgF2 + MnF4: no products of lower energy found

* * *

CsI + Ac: no products of lower energy found

6 Eu2S3 + 2 CuS → Eu3S4 + 5 EuS2 + 2 CuEu2S3
Formation energies (eV): Eu2S3 −10.059; CuS −0.562; Eu3S4 −15.203; EuS2 −5.152; CuEu2S3 −10.852.
ΔE = 1×(−15.203) + 5×(−5.152) + 2×(−10.852) − 6×(−10.059) − 2×(−0.562) ≈ −1.19 ± 0.8 eV

P2S5 + 5 Hg → 2 P + 5 HgS
Formation energies (eV): P2S5 −1.402; Hg 0.000; P 0.000; HgS −0.503.
ΔE = 2×(0.000) + 5×(−0.503) − 1×(−1.402) − 5×(0.000) ≈ −1.11 ± 0.4 eV

SnSe2 + Cs2Se → Cs2SnSe3
Formation energies (eV): SnSe2 −1.299; Cs2Se −3.876; Cs2SnSe3 −6.662.
ΔE = 1×(−6.662) − 1×(−1.299) − 1×(−3.876) ≈ −1.49 ± 0.18 eV

* * *

SmF3 + Au: no products of lower energy found

H2S + Tl2S: no products of lower energy found

Ga2S3 + 2 Lu -> 2 Ga + Lu2S3
Formation energies (kcal/mol): Ga2S3 -100; Lu 0; Ga 0; Lu2S3 -270.
ΔE = 2×(0) + 1×(-270) − 1×(-100) − 2×(0) = -170 ± 6 kcal/mol

Ag2Se + CdSe: no products of lower energy found

3 PbF4 + 4 La -> 3 Pb + 4 LaF3
Formation energies (kcal/mol): PbF4 -215.6; La 0.0; Pb 0.0; LaF3 -412.2.
ΔE = 3×(0.0) + 4×(-412.2) − 3×(-215.6) − 4×(0.0) ≈ -1002 ± 9 kcal/mol

Y2S3 + Al: no products of lower energy found